CoB4O7 polymorphs (computed, ±7 meV/atom)

A) Cmcm, 89.7 Å³ per formula unit, energy above the lowest 4 meV/atom; a = 10.818 Å, b = 6.441 Å, c = 5.152 Å
   Co: 5 O at 2.03–2.05 Å
   B: 4 O at 1.43–1.55 Å
   O: 2 to 3 B at 1.43–1.55 Å, 0 to 1 Co at 2.03–2.05 Å

B) Pbca, 119.0 Å³ per formula unit, energy above the lowest 0 meV/atom; a = 8.085 Å, b = 8.583 Å, c = 13.714 Å
   Co: 5 O at 1.98–2.52 Å
   B: 3 to 4 O at 1.34–1.54 Å
   O: 2 B at 1.34–1.54 Å, 0 to 1 Co at 1.98–2.52 Å

CoBiO3 polymorphs (±0.8 kcal/mol)

a) Pm, 55.6 Å³ per formula unit, relative energy 4.7 kcal/mol; a = 3.808 Å, b = 3.743 Å, c = 3.900 Å, β = 90.6 °
   Co (0.507, 0.500, 0.629): 6 O at 1.86–2.06 Å
   Bi (0.062, 0.000, 0.063): 7 O at 2.19–2.91 Å
   O (0.486, 0.000, 0.688): 2 Co at 1.89 Å, 3 Bi at 2.19–2.91 Å
   O (0.448, 0.500, 0.154): 2 Co at 1.86–2.06 Å, 2 Bi at 2.41 Å
   O (0.997, 0.500, 0.695): 2 Co at 1.88–1.96 Å, 2 Bi at 2.37 Å

b) Pnma, 54.1 Å³ per formula unit, relative energy 0.0 kcal/mol; a = 5.429 Å, b = 7.536 Å, c = 5.285 Å
   Co (0.000, 0.500, 0.000): 6 O at 1.94–1.95 Å
   Bi (0.551, 0.750, 0.007): 8 O at 2.28–2.58 Å
   O (0.978, 0.750, 0.917): 2 Co at 1.94 Å, 2 Bi at 2.28–2.37 Å
   O (0.796, 0.539, 0.299): 2 Co at 1.95 Å, 3 Bi at 2.34–2.58 Å

CoC2N2 polymorphs (±7 meV/atom)

A) P-1, 65.2 Å³ per formula unit, relative energy 0 meV/atom; a = 4.946 Å, b = 4.951 Å, c = 11.086 Å, α = 101.2 °, β = 101.2 °, γ = 90.6 °
   Co: 2 C at 1.87 Å, 2 to 3 N at 1.91–2.60 Å
   C: 1 N at 1.16 Å, 1 Co at 1.87 Å
   N: 1 C at 1.16 Å, 1 to 2 Co at 1.91–2.60 Å

B) P-43m, 103.4 Å³ per formula unit, relative energy 53 meV/atom; a = 5.914 Å
   Co: 0 to 4 C at 2.00 Å, 0 to 4 N at 1.96 Å
   C: 1 N at 1.16 Å, 1 Co at 2.00 Å
   N: 1 C at 1.16 Å, 1 Co at 1.96 Å

C) Cmce, 79.5 Å³ per formula unit, relative energy 49 meV/atom; a = 6.924 Å, b = 7.022 Å, c = 13.077 Å
   Co: 2 C at 1.87 Å, 2 N at 1.90 Å
   C: 1 N at 1.16 Å, 1 Co at 1.87 Å
   N: 1 C at 1.16 Å, 1 Co at 1.90 Å

CoC2O6 polymorphs (±1.4 kcal/mol)

1) P2_1/m, 96.1 Å³ per formula unit, energy above the lowest 33.2 kcal/mol; a = 4.475 Å, b = 8.765 Å, c = 4.990 Å, β = 100.9 °
   Co: 6 O at 1.89 Å
   C: 2 O at 1.25 Å, 1 C at 1.51 Å
   O: 0 to 1 C at 1.25 Å, 1 Co at 1.89 Å, 0 to 1 O at 1.30 Å

2) P-1, 109.3 Å³ per formula unit, energy above the lowest 23.9 kcal/mol; a = 7.382 Å, b = 7.523 Å, c = 8.357 Å, α = 70.7 °, β = 88.9 °, γ = 86.8 °
   Co: 4 to 6 O at 1.60–2.23 Å
   C: 2 to 3 O at 1.15–1.33 Å
   O: 0 to 1 C at 1.15–1.33 Å, 0 to 1 Co at 1.60–2.23 Å

3) P2_1/c, 100.1 Å³ per formula unit, energy above the lowest 0.0 kcal/mol; a = 4.832 Å, b = 7.466 Å, c = 6.147 Å, β = 115.5 °
   Co: 6 O at 1.83–1.91 Å
   C: 3 O at 1.28 Å
   O: 1 C at 1.28 Å, 1 Co at 1.83–1.91 Å

CoC4O4 polymorphs

A) R3m, 167.4 Å³ per formula unit, energy above the lowest 17.1 kcal/mol
   Co: 4 C at 1.82 Å
   C: 1 O at 1.14 Å, 1 Co at 1.82 Å
   O: 1 C at 1.14 Å
B) P2_1/m, 134.0 Å³ per formula unit, energy above the lowest 0.0 kcal/mol
   Co: 5 C at 1.81–1.93 Å, 1 Co at 2.51 Å
   C: 1 O at 1.14–1.17 Å, 1 to 2 Co at 1.81–1.93 Å
   O: 1 C at 1.14–1.17 Å

CoCl2O6 polymorphs (±6 kJ/mol)

A) P-1, 135.6 Å³ per formula unit, energy above the lowest 78.6 kJ/mol
   Co: 4 O at 1.90 Å, 2 Cl at 2.23 Å
   Cl: 1 Co at 2.23 Å
   O: 1 O at 1.35 Å, 1 Co at 1.91 Å
   O: 1 O at 1.35 Å, 1 Co at 1.90 Å
   O: 2 O at 1.35 Å

B) Cm, 168.2 Å³ per formula unit, energy above the lowest 354.5 kJ/mol
   Co: 4 O at 1.71–1.84 Å, 2 Cl at 2.21–2.23 Å
   Cl: 1 Co at 2.23 Å
   Cl: 1 Co at 2.21 Å
   O: 1 Co at 1.71 Å
   O: 1 Co at 1.84 Å
   O: 1 O at 1.21 Å
   O: 1 O at 1.21 Å

C) C2, 142.0 Å³ per formula unit, energy above the lowest 0.0 kJ/mol
   Co: 5 O at 1.64–1.92 Å, 2 Cl at 2.93 Å
   Cl: 1 O at 1.62 Å, 1 Co at 2.93 Å
   O: 2 Co at 1.78 Å
   O: 1 O at 1.18 Å
   O: 1 Co at 1.64 Å
   O: 1 Cl at 1.62 Å, 1 Co at 1.92 Å